Crystal structures (calculated, ±0.03 eV/atom)

### Li2CrO3
Space group Cmc2_1 (No. 36), 24 atoms in the conventional cell
Cell: a = 9.423 Å, b = 5.520 Å, c = 4.844 Å
Li ×8 at 0.3300 0.1644 0.4807
Cr ×4 at 0.5000 0.3228 0.9833
O ×8 at 0.3470 0.1756 0.0772
O ×4 at 0.5000 0.3616 0.6039
Volume 63.0 Å³ per formula unit, formation energy -2.166 eV/atom

### Li6Cr5O12
Space group P2_1 (No. 4), 46 atoms in the conventional cell
Cell: a = 5.001 Å, b = 8.537 Å, c = 9.619 Å, β = 99.41 °
Li ×2 at 0.4996 0.2431 0.7559
Li ×2 at 0.5011 0.5992 0.7619
Li ×2 at 0.9993 0.4112 0.7600
Li ×2 at 0.9890 0.7555 0.7568
Li ×2 at 0.7515 0.7500 0.9952
Li ×2 at 0.0012 0.5846 0.2494
Cr ×2 at 0.7497 0.5812 0.4977
Cr ×2 at 0.2546 0.4167 0.4993
Cr ×2 at 0.2510 0.7513 0.5048
Cr ×2 at 0.2688 0.9192 0.9913
Cr ×2 at 0.7654 0.0749 0.9925
O ×2 at 0.3800 0.5876 0.3923
O ×2 at 0.3788 0.2458 0.3893
O ×2 at 0.3789 0.9154 0.3888
O ×2 at 0.3465 0.7435 0.8936
O ×2 at 0.3905 0.0688 0.8882
O ×2 at 0.3773 0.4305 0.8907
O ×2 at 0.8820 0.0827 0.3869
O ×2 at 0.8951 0.4169 0.3891
O ×2 at 0.8813 0.7497 0.3863
O ×2 at 0.8537 0.2472 0.8859
O ×2 at 0.9032 0.9291 0.8867
O ×2 at 0.8787 0.5659 0.8898
Volume 202.6 Å³ per formula unit, formation energy -2.242 eV/atom

### Li2CrO3
Space group C2/m (No. 12), 24 atoms in the conventional cell
Cell: a = 4.989 Å, b = 8.446 Å, c = 5.022 Å, β = 110.54 °
Li ×2 at 0.5000 0.0000 0.0000
Li ×2 at 0.0000 0.0000 0.5000
Li ×4 at 0.5000 0.3433 0.0000
Cr ×4 at 0.5000 0.8275 0.5000
O ×4 at 0.2805 0.0000 0.2731
O ×8 at 0.2501 0.8188 0.7273
Volume 49.5 Å³ per formula unit, formation energy -2.235 eV/atom

### Li2CrO3
Space group P-1 (No. 2), 12 atoms in the conventional cell
Cell: a = 2.853 Å, b = 5.811 Å, c = 6.339 Å, α = 75.90 °, β = 77.17 °, γ = 89.18 °
Li ×1 at 0.5000 0.0000 0.5000
Li ×1 at 0.5000 0.5000 0.5000
Li ×2 at 0.8362 0.1662 0.8227
Cr ×2 at 0.8296 0.6788 0.8144
O ×2 at 0.3417 0.8912 0.8382
O ×2 at 0.6838 0.5624 0.1543
O ×2 at 0.0086 0.2578 0.4767
Volume 49.7 Å³ per formula unit, formation energy -2.222 eV/atom

### Li3Cr5O8
Space group P-1 (No. 2), 32 atoms in the conventional cell
Cell: a = 5.833 Å, b = 5.866 Å, c = 10.137 Å, α = 75.15 °, β = 73.53 °, γ = 61.71 °
Li ×2 at 0.2579 0.7417 0.2526
Li ×1 at 0.0000 0.5000 0.5000
Li ×1 at 0.5000 0.0000 0.0000
Li ×1 at 0.0000 0.0000 0.5000
Li ×1 at 0.5000 0.5000 0.0000
Cr ×2 at 0.7383 0.7558 0.7543
Cr ×2 at 0.7578 0.7447 0.2503
Cr ×1 at 0.0000 0.5000 0.0000
Cr ×1 at 0.5000 0.0000 0.5000
Cr ×2 at 0.7574 0.2471 0.2505
Cr ×1 at 0.0000 0.0000 0.0000
Cr ×1 at 0.5000 0.5000 0.5000
O ×2 at 0.1425 0.1062 0.6294
O ×2 at 0.6501 0.6012 0.1309
O ×2 at 0.8875 0.8568 0.8816
O ×2 at 0.3989 0.3483 0.3744
O ×2 at 0.1084 0.6166 0.6420
O ×2 at 0.6445 0.1038 0.1314
O ×2 at 0.8923 0.3502 0.8839
O ×2 at 0.4046 0.8507 0.3785
Volume 144.9 Å³ per formula unit, formation energy -2.216 eV/atom

### Li6CrO4
Space group P4_2/nmc (No. 137), 22 atoms in the conventional cell, origin choice 2
Cell: a = 6.644 Å, c = 4.520 Å
Li ×4 at 0.7500 0.7500 0.6892
Li ×8 at 0.5329 0.0329 0.7500
Cr ×2 at 0.2500 0.7500 0.7500
O ×8 at 0.5199 0.7500 0.9491
Volume 99.8 Å³ per formula unit, formation energy -1.961 eV/atom
Same arrangement of atoms: Li6FeO4, Li6CuO4, Li6MnO4

### Li2Cr2O7
Space group C2/c (No. 15), 44 atoms in the conventional cell
Cell: a = 13.365 Å, b = 8.232 Å, c = 5.208 Å, β = 97.13 °
Li ×8 at 0.1915 0.9319 0.8996
Cr ×8 at 0.6142 0.7936 0.8775
O ×8 at 0.6132 0.2507 0.6771
O ×8 at 0.1321 0.1273 0.7169
O ×8 at 0.7046 0.9222 0.8481
O ×4 at 0.5000 0.8864 0.7500
Volume 142.1 Å³ per formula unit, formation energy -1.868 eV/atom

### Li2CrO3
Space group C2/c (No. 15), 24 atoms in the conventional cell
Cell: a = 8.915 Å, b = 5.718 Å, c = 5.248 Å, β = 118.50 °
Li ×8 at 0.6617 0.0794 0.0765
Cr ×4 at 0.5000 0.5856 0.7500
O ×8 at 0.8495 0.9320 0.4310
O ×4 at 0.5000 0.8882 0.7500
Volume 58.8 Å³ per formula unit, formation energy -2.245 eV/atom

* * *

Crystal structures (±0.7 kcal/mol per atom)

### LiCr2O4
Space group I2_12_12_1 (No. 24), 28 atoms in the conventional cell
Cell: a = 5.670 Å, b = 5.738 Å, c = 8.365 Å
Li ×4 at 0.5029 0.0000 0.2500; neighbours 6 O at 2.06–2.20 Å
Cr ×4 at 0.7500 0.7283 0.0000; neighbours 6 O at 1.84–1.98 Å
Cr ×4 at 0.4953 0.5000 0.7500; neighbours 6 O at 1.98–2.00 Å
O ×8 at 0.0031 0.5289 0.0118; neighbours 3 Cr at 1.84–2.00 Å, 1 Li at 2.20 Å
O ×8 at 0.7617 0.7454 0.2316; neighbours 3 Cr at 1.94–1.98 Å, 2 Li at 2.06 Å
Volume 68.0 Å³ per formula unit, formation energy -350 kcal/mol

### Li4CrO5
Space group P-1 (No. 2), 40 atoms in the conventional cell
Cell: a = 4.924 Å, b = 8.694 Å, c = 8.750 Å, α = 113.33 °, β = 96.75 °, γ = 96.39 °
Li ×2 at 0.5163 0.1058 0.9144; neighbours 6 O at 1.93–2.15 Å
Li ×2 at 0.9754 0.2018 0.8036; neighbours 6 O at 1.90–2.26 Å
Li ×2 at 0.7439 0.0466 0.4615; neighbours 6 O at 1.96–2.23 Å
Li ×2 at 0.2836 0.1460 0.3529; neighbours 6 O at 1.91–2.20 Å
Li ×1 at 0.0000 0.0000 0.0000; neighbours 6 O at 2.02–2.27 Å
Li ×2 at 0.0007 0.3947 0.5969; neighbours 6 O at 1.96–2.14 Å
Li ×2 at 0.2169 0.5527 0.9372; neighbours 6 O at 1.97–2.18 Å
Li ×2 at 0.7479 0.6449 0.8405; neighbours 6 O at 1.99–2.17 Å
Li ×1 at 0.5000 0.5000 0.5000; neighbours 6 O at 2.05–2.20 Å
Cr ×2 at 0.4755 0.3022 0.7385; neighbours 5 O at 1.67–1.82 Å
Cr ×2 at 0.7846 0.2122 0.2489; neighbours 5 O at 1.68–1.84 Å
O ×2 at 0.6100 0.1036 0.6807; neighbours 1 Cr at 1.82 Å, 5 Li at 1.90–2.20 Å
O ×2 at 0.8900 0.0283 0.2236; neighbours 1 Cr at 1.68 Å, 5 Li at 2.02–2.23 Å
O ×2 at 0.3687 0.3237 0.9187; neighbours 1 Cr at 1.67 Å, 5 Li at 2.03–2.18 Å
O ×2 at 0.1764 0.1825 0.5852; neighbours 1 Cr at 1.77 Å, 5 Li at 1.96–2.23 Å
O ×2 at 0.8315 0.4071 0.8150; neighbours 1 Cr at 1.80 Å, 5 Li at 1.96–2.14 Å
O ×2 at 0.6530 0.2718 0.4397; neighbours 1 Cr at 1.77 Å, 4 Li at 1.91–2.13 Å
O ×2 at 0.4327 0.1416 0.1407; neighbours 1 Cr at 1.79 Å, 5 Li at 1.98–2.27 Å
O ×2 at 0.8678 0.2288 0.0560; neighbours 1 Cr at 1.84 Å, 5 Li at 1.93–2.26 Å
O ×2 at 0.3969 0.4842 0.7145; neighbours 1 Cr at 1.75 Å, 4 Li at 1.99–2.13 Å
O ×2 at 0.0837 0.3622 0.3587; neighbours 1 Cr at 1.74 Å, 5 Li at 2.00–2.20 Å
Volume 84.1 Å³ per formula unit, formation energy -466 kcal/mol

### Li3CrO4
Space group P4_1 (No. 76), 32 atoms in the conventional cell
Cell: a = 5.666 Å, c = 8.209 Å
Li ×4 at 0.5103 0.7600 0.0159; neighbours 6 O at 1.97–2.30 Å
Li ×4 at 0.5142 0.2569 0.9885; neighbours 6 O at 1.93–2.21 Å
Li ×4 at 0.7564 0.9916 0.2644; neighbours 6 O at 1.93–2.40 Å
Cr ×4 at 0.7219 0.9783 0.7529; neighbours 6 O at 1.67–2.15 Å
O ×4 at 0.5228 0.7635 0.7361; neighbours 1 Cr at 1.67 Å, 5 Li at 2.05–2.30 Å
O ×4 at 0.5257 0.2296 0.7540; neighbours 1 Cr at 1.81 Å, 5 Li at 1.93–2.11 Å
O ×4 at 0.7643 0.9970 0.9718; neighbours 2 Cr at 1.82–2.15 Å, 4 Li at 1.93–2.40 Å
O ×4 at 0.7678 0.0088 0.5163; neighbours 2 Cr at 1.94–1.97 Å, 4 Li at 1.98–2.21 Å
Volume 65.9 Å³ per formula unit, formation energy -391 kcal/mol

### Li2Cr2O7
Space group P-1 (No. 2), 44 atoms in the conventional cell
Cell: a = 5.709 Å, b = 7.542 Å, c = 13.260 Å, α = 90.30 °, β = 99.63 °, γ = 95.24 °
Li ×2 at 0.9439 0.7897 0.1834; neighbours 4 O at 1.89–2.14 Å
Li ×2 at 0.3368 0.1170 0.1777; neighbours 5 O at 1.96–2.25 Å
Li ×2 at 0.8101 0.5291 0.3108; neighbours 5 O at 1.94–2.24 Å
Li ×2 at 0.2346 0.7364 0.4460; neighbours 4 O at 1.99–2.11 Å
Cr ×2 at 0.8512 0.3492 0.1134; neighbours 4 O at 1.61–1.76 Å
Cr ×2 at 0.4131 0.7262 0.1133; neighbours 4 O at 1.61–1.77 Å
Cr ×2 at 0.7434 0.9224 0.3930; neighbours 4 O at 1.59–1.78 Å
Cr ×2 at 0.3160 0.3292 0.4026; neighbours 4 O at 1.60–1.82 Å
O ×2 at 0.2764 0.5844 0.0090; neighbours 2 Cr at 1.76 Å
O ×2 at 0.6553 0.8322 0.0893; neighbours 1 Cr at 1.61 Å, 1 Li at 1.95 Å
O ×2 at 0.0684 0.2333 0.1024; neighbours 1 Cr at 1.61 Å, 1 Li at 1.96 Å
O ×2 at 0.9447 0.5280 0.1856; neighbours 1 Cr at 1.65 Å, 2 Li at 1.94–1.97 Å
O ×2 at 0.6504 0.2308 0.1626; neighbours 1 Cr at 1.61 Å, 1 Li at 1.96 Å
O ×2 at 0.2256 0.8707 0.1334; neighbours 1 Cr at 1.65 Å, 2 Li at 1.89–1.96 Å
O ×2 at 0.4780 0.6049 0.2115; neighbours 1 Cr at 1.61 Å, 1 Li at 2.24 Å
O ×2 at 0.5315 0.9614 0.3047; neighbours 1 Cr at 1.59 Å, 1 Li at 2.25 Å
O ×2 at 0.9371 0.8102 0.3438; neighbours 1 Cr at 1.67 Å, 3 Li at 2.11–2.19 Å
O ×2 at 0.2064 0.1942 0.3099; neighbours 1 Cr at 1.60 Å, 1 Li at 2.11 Å
O ×2 at 0.5730 0.4203 0.3864; neighbours 1 Cr at 1.61 Å, 1 Li at 1.94 Å
O ×2 at 0.8574 0.1113 0.4461; neighbours 1 Cr at 1.62 Å, 1 Li at 2.00 Å
O ×2 at 0.6014 0.7890 0.4798; neighbours 2 Cr at 1.78–1.82 Å, 1 Li at 2.07 Å
O ×2 at 0.1322 0.4813 0.4118; neighbours 1 Cr at 1.64 Å, 2 Li at 1.99–2.15 Å
Volume 140.1 Å³ per formula unit, formation energy -470 kcal/mol

### Li2Cr2O7
Space group C2/c (No. 15), 44 atoms in the conventional cell
Cell: a = 7.461 Å, b = 8.202 Å, c = 10.003 Å, β = 111.73 °
Li ×8 at 0.4454 0.1734 0.0215; neighbours 5 O at 1.97–2.14 Å
Cr ×8 at 0.8089 0.0239 0.2888; neighbours 4 O at 1.61–1.77 Å
O ×8 at 0.3814 0.3565 0.3754; neighbours 1 Cr at 1.61 Å, 1 Li at 2.00 Å
O ×8 at 0.7466 0.1522 0.3872; neighbours 1 Cr at 1.62 Å, 2 Li at 1.97–2.14 Å
O ×8 at 0.6284 0.9892 0.1383; neighbours 1 Cr at 1.63 Å, 2 Li at 2.00–2.08 Å
O ×4 at 0.5000 0.6131 0.2500; neighbours 2 Cr at 1.77 Å
Volume 142.2 Å³ per formula unit, formation energy -478 kcal/mol

### Li2Cr3O6
Space group Cc (No. 9), 44 atoms in the conventional cell
Cell: a = 8.675 Å, b = 4.966 Å, c = 10.041 Å, β = 101.90 °
Li ×4 at 0.9667 0.8767 0.7423; neighbours 5 O at 2.00–2.23 Å
Li ×4 at 0.6259 0.1070 0.2402; neighbours 5 O at 2.00–2.26 Å
Cr ×4 at 0.7588 0.9455 0.0025; neighbours 6 O at 1.89–1.97 Å
Cr ×4 at 0.9205 0.5522 0.4919; neighbours 6 O at 1.97–2.01 Å
Cr ×4 at 0.5935 0.4505 0.0039; neighbours 6 O at 1.95–1.99 Å
O ×4 at 0.7847 0.2669 0.1055; neighbours 3 Cr at 1.89–2.01 Å, 2 Li at 2.00–2.26 Å
O ×4 at 0.9510 0.2180 0.6066; neighbours 3 Cr at 1.95–2.01 Å, 2 Li at 2.00–2.16 Å
O ×4 at 0.8969 0.9027 0.3969; neighbours 3 Cr at 1.91–1.98 Å, 1 Li at 2.09 Å
O ×4 at 0.5691 0.1157 0.8933; neighbours 3 Cr at 1.97–1.99 Å, 2 Li at 2.03–2.05 Å
O ×4 at 0.6127 0.7935 0.1045; neighbours 3 Cr at 1.94–1.97 Å, 2 Li at 2.06–2.23 Å
O ×4 at 0.7281 0.3701 0.3953; neighbours 3 Cr at 1.89–1.97 Å, 1 Li at 2.08 Å
Volume 105.8 Å³ per formula unit, formation energy -568 kcal/mol